Relaxed crystal structure (computed, ±1.5 kcal/mol per atom)

UPt2Ge2
Space group P4/nmm (No. 129), 10 atoms in the conventional cell, origin choice 2
Cell: a = 4.271 Å, c = 9.936 Å
U ×2 at 0.7500 0.7500 0.2497; neighbours 9 Ge at 3.23–3.81 Å, 9 Pt at 3.27–3.72 Å, 4 U at 4.27 Å
Ge ×2 at 0.7500 0.2500 0.5000; neighbours 4 Pt at 2.46 Å, 4 U at 3.28 Å
Ge ×2 at 0.7500 0.7500 0.8661; neighbours 5 Pt at 2.41–2.52 Å, 5 U at 3.23–3.81 Å
Pt ×2 at 0.7500 0.2500 0.0000; neighbours 4 Ge at 2.52 Å, 4 Pt at 3.02 Å, 4 U at 3.27 Å
Pt ×2 at 0.7500 0.7500 0.6237; neighbours 5 Ge at 2.41–2.46 Å, 5 U at 3.27–3.72 Å
Volume 90.6 Å³ per formula unit, formation energy -82 kcal/mol